# J2FeO4, J = K, Rb and Cs, space group Pnma (No. 62) (calculated, from a machine-learned potential, ±0.7 kcal/mol per atom)

compound	a (Å)	b (Å)	c (Å)	volume per formula unit (Å³)	J–O distance (Å)	formation energy from the elements (kcal/mol)
K2FeO4	7.633	5.755	10.221	112.3	2.69	-237
Rb2FeO4	7.966	5.951	10.541	124.9	2.82	-238
Cs2FeO4	8.362	6.208	10.991	142.6	2.99	-244

* * *

# Crystal structures (±0.04 eV/atom)

ZnFePO5
Space group P2_1/c (No. 14), 128 atoms in the conventional cell
Cell: a = 9.622 Å, b = 12.647 Å, c = 11.858 Å, β = 107.76 °
Zn ×4 at 0.2021 0.7386 0.6903; neighbours 5 O at 1.93–2.13 Å
Zn ×4 at 0.9517 0.9299 0.5918; neighbours 5 O at 1.95–2.05 Å
Zn ×4 at 0.5413 0.3187 0.9150; neighbours 5 O at 1.95–2.11 Å
Zn ×4 at 0.6970 0.0131 0.6962; neighbours 5 O at 1.94–2.14 Å
Fe ×4 at 0.0233 0.9331 0.8827; neighbours 6 O at 1.86–2.25 Å
Fe ×4 at 0.7193 0.4896 0.7024; neighbours 6 O at 1.85–2.36 Å
Fe ×4 at 0.5211 0.8201 0.8753; neighbours 6 O at 1.87–2.27 Å
Fe ×4 at 0.7858 0.7625 0.7970; neighbours 6 O at 1.85–2.40 Å
P ×4 at 0.6201 0.5724 0.9213; neighbours 4 O at 1.53–1.55 Å
P ×4 at 0.6148 0.0774 0.9282; neighbours 4 O at 1.53 Å
P ×4 at 0.1201 0.6737 0.9237; neighbours 4 O at 1.52–1.55 Å
P ×4 at 0.8818 0.6790 0.5764; neighbours 4 O at 1.53–1.55 Å
O ×4 at 0.0287 0.5851 0.9518; neighbours 1 P at 1.52 Å, 2 Zn at 2.02–2.05 Å
O ×4 at 0.5123 0.9833 0.8805; neighbours 1 P at 1.54 Å, 2 Fe at 2.07–2.15 Å
O ×4 at 0.5881 0.7926 0.7447; neighbours 2 Fe at 1.85–1.88 Å, 1 Zn at 1.95 Å
O ×4 at 0.7409 0.0424 0.0365; neighbours 1 P at 1.54 Å, 2 Fe at 2.08–2.20 Å
O ×4 at 0.0184 0.7700 0.8824; neighbours 1 P at 1.55 Å, 2 Fe at 2.06–2.16 Å
O ×4 at 0.8182 0.1405 0.6758; neighbours 1 P at 1.53 Å, 2 Zn at 2.05–2.07 Å
O ×4 at 0.6990 0.5909 0.8284; neighbours 1 P at 1.53 Å, 2 Fe at 2.02–2.40 Å
O ×4 at 0.9894 0.7708 0.6187; neighbours 1 P at 1.53 Å, 2 Zn at 2.00–2.05 Å
O ×4 at 0.6748 0.1133 0.8289; neighbours 1 P at 1.53 Å, 2 Zn at 2.03–2.08 Å
O ×4 at 0.5158 0.0223 0.3839; neighbours 1 P at 1.54 Å, 2 Zn at 2.03–2.05 Å
O ×4 at 0.7635 0.7914 0.9609; neighbours 1 P at 1.54 Å, 2 Fe at 2.05–2.27 Å
O ×4 at 0.5218 0.6670 0.9303; neighbours 1 P at 1.55 Å, 1 Fe at 2.04 Å, 1 Zn at 2.11 Å
O ×4 at 0.6693 0.3466 0.7211; neighbours 2 Fe at 1.87–1.90 Å, 1 Zn at 1.93 Å
O ×4 at 0.2437 0.7968 0.5352; neighbours 1 P at 1.53 Å, 2 Zn at 1.99–2.13 Å
O ×4 at 0.8320 0.9081 0.7865; neighbours 2 Fe at 1.87–1.91 Å, 1 Zn at 1.94 Å
O ×4 at 0.5243 0.1638 0.9636; neighbours 1 P at 1.53 Å, 1 Zn at 2.06 Å, 1 Fe at 2.10 Å
O ×4 at 0.0840 0.9586 0.7501; neighbours 2 Fe at 1.85–1.86 Å, 1 Zn at 1.95 Å
O ×4 at 0.8065 0.6578 0.6712; neighbours 1 P at 1.54 Å, 2 Fe at 2.05–2.36 Å
O ×4 at 0.7333 0.9467 0.5420; neighbours 1 P at 1.53 Å, 2 Zn at 2.01–2.14 Å
O ×4 at 0.9735 0.5841 0.5555; neighbours 1 P at 1.55 Å, 2 Fe at 2.04–2.25 Å
Volume 85.9 Å³ per formula unit, formation energy -2.157 eV/atom

ZnFeP2O8
Space group P2_1/m (No. 11), 24 atoms in the conventional cell
Cell: a = 4.729 Å, b = 5.789 Å, c = 9.625 Å, β = 91.63 °
Zn ×2 at 0.4168 0.2500 0.2194; neighbours 6 O at 1.97–2.31 Å
Fe ×2 at 0.9249 0.7500 0.2822; neighbours 6 O at 1.80–2.12 Å
P ×2 at 0.9110 0.2500 0.4108; neighbours 4 O at 1.48–1.57 Å
P ×2 at 0.3600 0.7500 0.0967; neighbours 4 O at 1.49–1.57 Å
O ×2 at 0.1675 0.7500 0.4323; neighbours 1 P at 1.57 Å, 1 Fe at 1.82 Å
O ×2 at 0.2232 0.2500 0.3990; neighbours 1 P at 1.48 Å, 1 Zn at 1.98 Å
O ×4 at 0.7588 0.4599 0.3402; neighbours 1 P at 1.56 Å, 1 Fe at 1.94 Å, 1 Zn at 2.31 Å
O ×4 at 0.2113 0.5467 0.1682; neighbours 1 P at 1.54 Å, 1 Zn at 2.03 Å, 1 Fe at 2.12 Å
O ×2 at 0.6848 0.7500 0.1342; neighbours 1 P at 1.57 Å, 1 Fe at 1.80 Å
O ×2 at 0.6624 0.2500 0.0579; neighbours 1 P at 1.49 Å, 1 Zn at 1.97 Å
Volume 131.7 Å³ per formula unit, formation energy -2.038 eV/atom

PbFe12O19
Space group P6_3/mmc (No. 194), 64 atoms in the conventional cell
Cell: a = 5.864 Å, c = 22.839 Å
Fe ×12 at 0.1681 0.8319 0.8904; neighbours 6 O at 1.91–2.09 Å
Fe ×4 at 0.3333 0.6667 0.1908; neighbours 6 O at 1.96–2.04 Å
Fe ×4 at 0.3333 0.6667 0.4725; neighbours 4 O at 1.88 Å
Fe ×2 at 0.0000 0.0000 0.0000; neighbours 6 O at 2.00 Å
Fe ×2 at 0.0000 0.0000 0.2500; neighbours 5 O at 1.85–2.22 Å
Pb ×2 at 0.3333 0.6667 0.7500; neighbours 12 O at 2.79–2.94 Å
O ×12 at 0.6879 0.8440 0.0531; neighbours 4 Fe at 1.89–2.09 Å
O ×12 at 0.5047 0.4953 0.1512; neighbours 3 Fe at 1.91–1.96 Å, 1 Pb at 2.79 Å
O ×4 at 0.3333 0.6667 0.5550; neighbours 4 Fe at 1.88–2.09 Å
O ×6 at 0.8175 0.1825 0.7500; neighbours 3 Fe at 1.85–2.04 Å, 2 Pb at 2.94 Å
O ×4 at 0.0000 0.0000 0.3471; neighbours 4 Fe at 1.97–2.22 Å
Volume 340.0 Å³ per formula unit, formation energy -1.667 eV/atom

PbFe12O19
Space group Cmcm (No. 63), 128 atoms in the conventional cell
Cell: a = 5.905 Å, b = 10.113 Å, c = 22.862 Å
Fe ×4 at 0.0000 0.5000 0.0000; neighbours 6 O at 1.99 Å
Fe ×4 at 0.0000 0.4986 0.7500; neighbours 5 O at 1.85–2.22 Å
Fe ×8 at 0.0000 0.8343 0.9724; neighbours 4 O at 1.89 Å
Fe ×8 at 0.0000 0.8296 0.8098; neighbours 6 O at 1.94–2.08 Å
Fe ×16 at 0.7517 0.9159 0.1090; neighbours 6 O at 1.91–2.09 Å
Fe ×8 at 0.0000 0.6684 0.1102; neighbours 6 O at 1.91–2.11 Å
Pb ×4 at 0.0000 0.8703 0.2500; neighbours 10 O at 2.47–3.00 Å
O ×8 at 0.0000 0.5006 0.8471; neighbours 4 Fe at 1.97–2.22 Å
O ×8 at 0.0000 0.8337 0.0548; neighbours 4 Fe at 1.89–2.10 Å
O ×8 at 0.7845 0.9209 0.7500; neighbours 3 Fe at 1.85–2.08 Å, 1 Pb at 2.47 Å
O ×4 at 0.0000 0.6835 0.7500; neighbours 3 Fe at 1.87–2.01 Å, 2 Pb at 3.00 Å
O ×16 at 0.7334 0.9221 0.9470; neighbours 4 Fe at 1.90–2.11 Å
O ×8 at 0.0000 0.6562 0.9471; neighbours 4 Fe at 1.89–2.09 Å
O ×8 at 0.0000 0.0046 0.8495; neighbours 3 Fe at 1.92–1.99 Å, 1 Pb at 2.60 Å
O ×16 at 0.2458 0.2486 0.8499; neighbours 3 Fe at 1.91–1.94 Å, 1 Pb at 2.96 Å
Volume 341.3 Å³ per formula unit, formation energy -1.670 eV/atom

PbFe6S4O28
Space group C2 (No. 5), 78 atoms in the conventional cell
Cell: a = 11.679 Å, b = 6.807 Å, c = 12.091 Å, β = 108.90 °
Fe ×4 at 0.4989 0.2359 0.2555; neighbours 6 O at 1.69–1.97 Å
Fe ×4 at 0.7538 0.4879 0.2531; neighbours 6 O at 1.70–1.97 Å
Fe ×4 at 0.0043 0.2375 0.2490; neighbours 6 O at 1.72–1.99 Å
Pb ×2 at 0.5000 0.4833 0.0000; neighbours 12 O at 2.63–2.94 Å
S ×4 at 0.8483 0.9969 0.5451; neighbours 4 O at 1.41–1.52 Å
S ×4 at 0.3471 0.0001 0.0397; neighbours 4 O at 1.41–1.52 Å
O ×4 at 0.8079 0.0051 0.4217; neighbours 1 S at 1.41 Å
O ×4 at 0.8056 0.5092 0.9164; neighbours 1 S at 1.41 Å
O ×4 at 0.0773 0.3226 0.9154; neighbours 1 S at 1.49 Å, 1 Fe at 1.99 Å, 1 Pb at 2.79 Å
O ×4 at 0.2568 0.4996 0.9126; neighbours 1 S at 1.50 Å, 1 Fe at 1.97 Å, 1 Pb at 2.69 Å
O ×4 at 0.0765 0.6791 0.9099; neighbours 1 S at 1.52 Å, 1 Fe at 1.95 Å, 1 Pb at 2.63 Å
O ×4 at 0.5761 0.3183 0.4118; neighbours 1 S at 1.49 Å, 1 Fe at 1.90 Å
O ×4 at 0.7574 0.4951 0.4101; neighbours 1 S at 1.50 Å, 1 Fe at 1.89 Å
O ×4 at 0.0759 0.1775 0.4066; neighbours 1 S at 1.52 Å, 1 Fe at 1.86 Å
O ×4 at 0.6349 0.6967 0.2145; neighbours 2 Fe at 1.73–1.94 Å, 1 Pb at 2.94 Å
O ×4 at 0.9447 0.0068 0.2107; neighbours 2 Fe at 1.72–1.97 Å, 1 Pb at 2.83 Å
O ×4 at 0.6270 0.3280 0.2050; neighbours 2 Fe at 1.78–1.90 Å, 1 Pb at 2.66 Å
O ×4 at 0.6381 0.1946 0.7206; neighbours 2 Fe at 1.74–1.85 Å
O ×4 at 0.9439 0.5059 0.7164; neighbours 2 Fe at 1.69–1.93 Å
O ×4 at 0.1358 0.3139 0.7159; neighbours 2 Fe at 1.70–1.89 Å
Volume 454.7 Å³ per formula unit, formation energy -1.073 eV/atom

Pb2FeTaO6
Space group Fm-3m (No. 225), 40 atoms in the conventional cell
Cell: a = 7.956 Å
Ta ×4 at 0.5000 0.0000 0.5000; neighbours 6 O at 1.98 Å
Fe ×4 at 0.0000 0.5000 0.0000; neighbours 6 O at 2.00 Å
Pb ×8 at 0.2500 0.7500 0.2500; neighbours 12 O at 2.81 Å
O ×24 at 0.2516 0.5000 0.0000; neighbours 1 Ta at 1.98 Å, 1 Fe at 2.00 Å, 4 Pb at 2.81 Å
Volume 125.9 Å³ per formula unit, formation energy -1.968 eV/atom

PbFe18Ti22UO76
Space group P1 (No. 1), 118 atoms in the conventional cell
Cell: a = 9.238 Å, b = 9.289 Å, c = 17.193 Å, α = 97.67 °, β = 100.89 °, γ = 111.02 °
U: neighbours 6 O at 1.88–2.24 Å
Ti: neighbours 6 O at 1.71–2.64 Å, 0 to 1 Ti at 2.90 Å, 0 to 1 Fe at 2.74–2.81 Å
Fe: neighbours 4 to 6 O at 1.68–2.42 Å, 0 to 1 Ti at 2.74–2.81 Å
Pb: neighbours 8 O at 2.20–3.04 Å
O: neighbours 0 to 4 Fe at 1.68–2.42 Å, 0 to 3 Ti at 1.71–2.64 Å, 0 to 1 Pb at 2.20–3.04 Å, 0 to 1 U at 1.88–2.24 Å
Volume 1319.3 Å³ per formula unit, formation energy -2.513 eV/atom

Pb4Fe7V17O44
Space group Cm (No. 8), 144 atoms in the conventional cell
Cell: a = 28.825 Å, b = 5.727 Å, c = 9.916 Å, β = 110.12 °
V ×4 at 0.7502 0.7644 0.0054; neighbours 6 O at 1.88–2.04 Å, 2 V at 2.69 Å
V ×4 at 0.7498 0.2620 0.5032; neighbours 6 O at 1.89–2.03 Å, 2 V at 2.73 Å
V ×2 at 0.7504 0.0000 0.2408; neighbours 6 O at 1.90–2.04 Å, 2 V at 2.69 Å
V ×2 at 0.7497 0.5000 0.7419; neighbours 6 O at 1.90–2.03 Å, 2 V at 2.73 Å
V ×4 at 0.9992 0.7398 0.2446; neighbours 6 O at 1.90–2.03 Å, 2 V at 2.73 Å
V ×4 at 0.9998 0.2374 0.7460; neighbours 6 O at 1.90–2.03 Å, 2 V at 2.72–2.74 Å
V ×2 at 0.9998 0.5000 0.0068; neighbours 6 O at 1.92–2.03 Å, 2 V at 2.73 Å
V ×2 at 0.9993 0.0000 0.5059; neighbours 6 O at 1.90–2.03 Å, 2 V at 2.74 Å
V ×2 at 0.8256 0.5000 0.3253; neighbours 6 O at 1.97–2.00 Å, 1 V at 2.67 Å
V ×2 at 0.5759 0.5000 0.0755; neighbours 6 O at 1.98 Å, 1 Fe at 2.68 Å
V ×2 at 0.9236 0.0000 0.9232; neighbours 6 O at 1.96 Å, 1 Fe at 2.72 Å
V ×2 at 0.9243 0.5000 0.4238; neighbours 6 O at 1.95–1.99 Å, 1 V at 2.67 Å
V ×2 at 0.6736 0.0000 0.6734; neighbours 6 O at 1.96 Å, 1 Fe at 2.71 Å
Fe ×2 at 0.8857 0.0000 0.2187; neighbours 5 O at 1.84–2.48 Å
Fe ×2 at 0.8877 0.5000 0.7208; neighbours 5 O at 1.84–2.59 Å
Fe ×2 at 0.6384 0.5000 0.8051; neighbours 4 O at 1.85–1.97 Å
Fe ×2 at 0.6379 0.0000 0.3037; neighbours 4 O at 1.85–1.98 Å
Fe ×2 at 0.8233 0.0000 0.8234; neighbours 6 O at 1.97–2.06 Å, 1 V at 2.72 Å
Fe ×2 at 0.5734 0.0000 0.5726; neighbours 6 O at 1.98–2.06 Å, 1 V at 2.71 Å
Fe ×2 at 0.6750 0.5000 0.1748; neighbours 6 O at 1.97–2.03 Å, 1 V at 2.68 Å
Pb ×2 at 0.8595 0.5000 0.0240; neighbours 9 O at 2.41–2.92 Å
Pb ×2 at 0.8596 0.0000 0.5291; neighbours 9 O at 2.41–2.92 Å
Pb ×2 at 0.6098 0.0000 0.9417; neighbours 9 O at 2.43–2.90 Å
Pb ×2 at 0.6093 0.5000 0.4420; neighbours 9 O at 2.43–2.91 Å
O ×4 at 0.7907 0.2658 0.8795; neighbours 1 Fe at 1.97 Å, 2 V at 1.99 Å, 1 Pb at 2.41 Å
O ×4 at 0.7905 0.7619 0.3777; neighbours 3 V at 1.98 Å, 1 Pb at 2.45 Å
O ×2 at 0.7907 0.5000 0.1161; neighbours 3 V at 1.97–1.99 Å, 1 Pb at 2.45 Å
O ×2 at 0.7904 0.0000 0.6130; neighbours 1 Fe at 1.97 Å, 2 V at 1.98 Å, 1 Pb at 2.41 Å
O ×4 at 0.5403 0.2373 0.9527; neighbours 3 V at 1.98 Å, 1 Pb at 2.45 Å
O ×4 at 0.5400 0.7342 0.4506; neighbours 1 Fe at 1.98 Å, 2 V at 1.98 Å, 1 Pb at 2.43 Å
O ×2 at 0.5403 0.0000 0.7170; neighbours 1 Fe at 1.98 Å, 2 V at 1.98 Å, 1 Pb at 2.43 Å
O ×2 at 0.5401 0.5000 0.2141; neighbours 3 V at 1.98 Å, 1 Pb at 2.45 Å
O ×2 at 0.9597 0.0000 0.2926; neighbours 1 Fe at 2.00 Å, 3 V at 2.03 Å
O ×2 at 0.9607 0.5000 0.7935; neighbours 1 Fe at 1.97 Å, 3 V at 2.03 Å
O ×2 at 0.7113 0.5000 0.8790; neighbours 1 Fe at 1.97 Å, 3 V at 2.03 Å
O ×2 at 0.7109 0.0000 0.3764; neighbours 1 Fe at 1.98 Å, 3 V at 2.03 Å
O ×4 at 0.6260 0.2246 0.7011; neighbours 2 Fe at 1.85–2.06 Å, 1 V at 1.97 Å, 2 Pb at 2.89–2.91 Å
O ×4 at 0.6241 0.7260 0.1994; neighbours 2 Fe at 1.85–2.03 Å, 1 V at 1.99 Å, 2 Pb at 2.89 Å
O ×2 at 0.6242 0.5000 0.9729; neighbours 2 Fe at 1.85–2.03 Å, 1 V at 1.99 Å, 2 Pb at 2.89 Å
O ×2 at 0.6261 0.0000 0.4758; neighbours 2 Fe at 1.85–2.06 Å, 1 V at 1.97 Å, 2 Pb at 2.90 Å
O ×4 at 0.8753 0.2762 0.3008; neighbours 1 Fe at 1.85 Å, 2 V at 1.99 Å, 2 Pb at 2.92 Å
O ×4 at 0.8759 0.7749 0.8000; neighbours 2 Fe at 1.84–2.06 Å, 1 V at 1.97 Å, 2 Pb at 2.87–2.89 Å
O ×2 at 0.8760 0.0000 0.0249; neighbours 2 Fe at 1.84–2.05 Å, 1 V at 1.96 Å, 2 Pb at 2.90 Å
O ×2 at 0.8753 0.5000 0.5246; neighbours 1 Fe at 1.85 Å, 2 V at 1.99 Å, 2 Pb at 2.90 Å
O ×4 at 0.9615 0.2522 0.0457; neighbours 3 V at 1.90–1.96 Å
O ×4 at 0.9617 0.7524 0.5454; neighbours 3 V at 1.90–1.95 Å
O ×2 at 0.9616 0.5000 0.2929; neighbours 3 V at 1.91–1.95 Å
O ×2 at 0.9616 0.0000 0.7925; neighbours 3 V at 1.90–1.96 Å
O ×4 at 0.7119 0.2434 0.1252; neighbours 2 V at 1.88–1.90 Å, 1 Fe at 1.97 Å
O ×4 at 0.7122 0.7473 0.6292; neighbours 3 V at 1.90–1.96 Å
O ×2 at 0.7124 0.0000 0.8796; neighbours 3 V at 1.90–1.96 Å
O ×2 at 0.7115 0.5000 0.3834; neighbours 2 V at 1.89 Å, 1 Fe at 1.97 Å
O ×2 at 0.7942 0.0000 0.1264; neighbours 3 V at 1.95 Å, 1 Fe at 2.48 Å
O ×2 at 0.7922 0.5000 0.6265; neighbours 3 V at 1.94 Å, 1 Fe at 2.59 Å
O ×2 at 0.5416 0.5000 0.7067; neighbours 3 V at 1.94 Å
O ×2 at 0.5411 0.0000 0.2088; neighbours 3 V at 1.94 Å
Volume 768.6 Å³ per formula unit, formation energy -2.195 eV/atom